## Crystal structures (computed, ±1.2 kcal/mol per atom)

Mo2C4NO7
Space group P-1 (No. 2), 56 atoms in the conventional cell
Cell: a = 8.770 Å, b = 8.932 Å, c = 12.015 Å, α = 70.46 °, β = 68.81 °, γ = 70.95 °
Mo ×2 at 0.4709 0.7967 0.5223; neighbours 6 O at 1.68–2.61 Å
Mo ×2 at 0.2495 0.2118 0.7433; neighbours 6 O at 1.66–2.58 Å
Mo ×2 at 0.5727 0.8930 0.7381; neighbours 6 O at 1.68–2.53 Å
Mo ×2 at 0.1667 0.1286 0.5430; neighbours 6 O at 1.67–2.24 Å
C ×2 at 0.1456 0.5350 0.8315; neighbours 1 O at 1.32 Å, 2 C at 1.39–1.45 Å
C ×2 at 0.0339 0.5557 0.9507; neighbours 2 C at 1.35–1.45 Å, 1 N at 1.42 Å
C ×2 at 0.1952 0.6815 0.7696; neighbours 1 O at 1.29 Å, 2 C at 1.39–1.47 Å
C ×2 at 0.0999 0.7873 0.8556; neighbours 1 N at 1.26 Å, 1 C at 1.47 Å
C ×2 at 0.4312 0.5895 0.2006; neighbours 2 C at 1.26–1.29 Å
C ×2 at 0.3240 0.6123 0.3000; neighbours 1 N at 1.23 Å, 1 C at 1.26 Å
C ×2 at 0.1411 0.6386 0.5047; neighbours 1 O at 1.23 Å, 1 N at 1.29 Å
C ×2 at 0.5361 0.5766 0.0946; neighbours 1 O at 1.15 Å, 1 C at 1.29 Å
N ×2 at 0.0103 0.7189 0.9562; neighbours 2 C at 1.26–1.42 Å
N ×2 at 0.2056 0.6457 0.3882; neighbours 2 C at 1.23–1.29 Å
O ×2 at 0.3700 0.0531 0.6109; neighbours 5 Mo at 2.05–2.61 Å
O ×2 at 0.3019 0.7149 0.6635; neighbours 1 C at 1.29 Å, 1 Mo at 1.92 Å
O ×2 at 0.6327 0.7658 0.6128; neighbours 3 Mo at 1.98–2.24 Å
O ×2 at 0.3072 0.9594 0.4427; neighbours 3 Mo at 1.95–2.21 Å
O ×2 at 0.5475 0.6456 0.4486; neighbours 2 Mo at 1.68–2.58 Å
O ×2 at 0.1341 0.3008 0.6204; neighbours 2 Mo at 1.90–1.95 Å
O ×2 at 0.4620 0.1076 0.7700; neighbours 2 Mo at 1.88–1.94 Å
O ×2 at 0.1265 0.0966 0.8537; neighbours 1 Mo at 1.66 Å
O ×2 at 0.2022 0.4013 0.7912; neighbours 1 C at 1.32 Å, 1 Mo at 1.84 Å
O ×2 at 0.4281 0.7875 0.8416; neighbours 1 Mo at 1.70 Å
O ×2 at 0.7411 0.8257 0.7927; neighbours 1 Mo at 1.68 Å
O ×2 at 0.0254 0.0202 0.6365; neighbours 1 Mo at 1.67 Å
O ×2 at 0.9989 0.2955 0.4392; neighbours 1 C at 1.23 Å, 1 Mo at 2.14 Å
O ×2 at 0.6312 0.5649 0.0005; neighbours 1 C at 1.15 Å
Volume 201.0 Å³ per formula unit, formation energy -245 kcal/mol

As
Space group P-3m1 (No. 164), 2 atoms in the conventional cell
Cell: a = 3.575 Å, c = 4.391 Å
As ×2 at 0.3333 0.6667 0.3435; neighbours 3 As at 2.48 Å
Volume 24.3 Å³ per formula unit, formation energy 0 kcal/mol

ErRh2In
Space group Fm-3m (No. 225), 16 atoms in the conventional cell
Cell: a = 6.510 Å
Er ×4 at 0.0000 0.5000 0.5000; neighbours 8 Rh at 2.82 Å, 6 In at 3.26 Å, 12 Er at 4.60 Å
In ×4 at 0.0000 0.5000 0.0000; neighbours 8 Rh at 2.82 Å, 6 Er at 3.26 Å
Rh ×8 at 0.7500 0.2500 0.2500; neighbours 4 In at 2.82 Å, 4 Er at 2.82 Å, 6 Rh at 3.26 Å
Volume 69.0 Å³ per formula unit, formation energy -80 kcal/mol

MgCu3AlSe4
Space group P-43m (No. 215), 9 atoms in the conventional cell
Cell: a = 5.717 Å
Mg ×1 at 0.0000 0.0000 0.0000; neighbours 4 Se at 2.55 Å
Al ×1 at 0.5000 0.5000 0.5000; neighbours 4 Se at 2.40 Å
Cu ×3 at 0.5000 0.0000 0.5000; neighbours 4 Se at 2.45 Å
Se ×4 at 0.7422 0.7422 0.7422; neighbours 1 Al at 2.40 Å, 3 Cu at 2.45 Å, 1 Mg at 2.55 Å
Volume 186.8 Å³ per formula unit, formation energy -132 kcal/mol

MgTi
Space group Pmma (No. 51), 12 atoms in the conventional cell
Cell: a = 4.061 Å, b = 4.284 Å, c = 13.437 Å
Mg ×2 at 0.2500 0.5000 0.7530; neighbours 6 Mg at 2.95–3.06 Å, 6 Ti at 3.13–3.20 Å
Mg ×2 at 0.2500 0.5000 0.4177; neighbours 6 Ti at 2.95–3.02 Å, 6 Mg at 3.00–3.13 Å
Mg ×2 at 0.7500 0.0000 0.7525; neighbours 6 Mg at 2.95–3.13 Å, 6 Ti at 3.11–3.21 Å
Ti ×2 at 0.2500 0.5000 0.0697; neighbours 8 Ti at 2.76–2.95 Å, 4 Mg at 3.13–3.21 Å
Ti ×2 at 0.7500 0.0000 0.0724; neighbours 8 Ti at 2.81–2.95 Å, 4 Mg at 3.11–3.18 Å
Ti ×2 at 0.7500 0.0000 0.4239; neighbours 2 Ti at 2.88 Å, 10 Mg at 2.95–3.20 Å
Volume 39.0 Å³ per formula unit, formation energy 5 kcal/mol

ZnSeO5
Space group Cc (No. 9), 28 atoms in the conventional cell
Cell: a = 7.523 Å, b = 6.917 Å, c = 7.681 Å, β = 103.82 °
Zn ×4 at 0.7650 0.2353 0.0130; neighbours 5 O at 2.00–2.25 Å
Se ×4 at 0.0023 0.4213 0.7508; neighbours 4 O at 1.63–1.65 Å
O ×4 at 0.1864 0.5586 0.8033; neighbours 1 Se at 1.65 Å, 1 Zn at 2.00 Å
O ×4 at 0.3145 0.9509 0.1936; neighbours 1 Se at 1.64 Å, 1 Zn at 2.01 Å
O ×4 at 0.9901 0.2898 0.9236; neighbours 1 Se at 1.63 Å, 1 Zn at 2.01 Å
O ×4 at 0.5240 0.2143 0.0827; neighbours 1 Se at 1.64 Å, 1 Zn at 2.01 Å
O ×4 at 0.4678 0.4166 0.7330; neighbours 1 Zn at 2.25 Å
Volume 97.0 Å³ per formula unit, formation energy -97 kcal/mol

---

## Crystal structures (±0.05 eV/atom)

### Bi2VO6
Space group Pc (No. 7), 36 atoms in the conventional cell
Cell: a = 6.821 Å, b = 7.237 Å, c = 10.616 Å, β = 106.83 °
V ×2 at 0.1184 0.8025 0.3195
V ×2 at 0.8957 0.3074 0.1742
Bi ×2 at 0.2554 0.6373 0.9959
Bi ×2 at 0.7354 0.1463 0.5163
Bi ×2 at 0.3889 0.1139 0.1596
Bi ×2 at 0.5910 0.5884 0.3209
O ×2 at 0.4877 0.8534 0.0994
O ×2 at 0.5329 0.3762 0.4406
O ×2 at 0.4118 0.4254 0.1477
O ×2 at 0.5502 0.0225 0.3381
O ×2 at 0.1831 0.8737 0.1841
O ×2 at 0.8301 0.3909 0.3088
O ×2 at 0.1793 0.9158 0.4766
O ×2 at 0.9133 0.4658 0.0661
O ×2 at 0.2353 0.5933 0.3515
O ×2 at 0.6903 0.1561 0.0932
O ×2 at 0.8666 0.7746 0.2660
O ×2 at 0.1353 0.2068 0.2420
Volume 125.4 Å³ per formula unit, formation energy -1.550 eV/atom

---

### K2ZnN4
Space group P1 (No. 1), 14 atoms in the conventional cell
Cell: a = 5.665 Å, b = 7.344 Å, c = 8.607 Å, α = 85.31 °, β = 83.07 °, γ = 68.61 °
K ×1 at 0.3060 0.8663 0.0748
K ×1 at 0.6933 0.1335 0.9248
K ×1 at 0.9957 0.6174 0.8182
K ×1 at 0.0034 0.3825 0.1815
Zn ×1 at 0.7428 0.8643 0.2916
Zn ×1 at 0.2566 0.1357 0.7079
N ×1 at 0.7693 0.8621 0.5303
N ×1 at 0.2306 0.1382 0.4691
N ×1 at 0.5595 0.4684 0.4475
N ×1 at 0.4441 0.5314 0.5552
N ×1 at 0.8648 0.7724 0.1003
N ×1 at 0.1344 0.2275 0.8992
N ×1 at 0.3543 0.0663 0.3563
N ×1 at 0.6454 0.9340 0.6431
Volume 165.3 Å³ per formula unit, formation energy 0.242 eV/atom

---

### CoH20C4N10O12
Space group P2_1/c (No. 14), 94 atoms in the conventional cell
Cell: a = 6.309 Å, b = 17.572 Å, c = 9.725 Å, β = 129.38 °
Co ×2 at 0.0000 0.0000 0.5000
H ×4 at 0.6982 0.8038 0.6058
H ×4 at 0.8220 0.5082 0.6702
H ×4 at 0.5521 0.7230 0.8091
H ×4 at 0.1179 0.5683 0.6190
H ×4 at 0.2251 0.9246 0.8016
H ×4 at 0.2162 0.6940 0.6590
H ×4 at 0.9930 0.1665 0.5971
H ×4 at 0.7519 0.2329 0.5614
H ×4 at 0.7912 0.8947 0.6878
H ×4 at 0.3867 0.5020 0.7343
C ×4 at 0.5044 0.6105 0.7658
C ×4 at 0.3945 0.8710 0.5583
N ×4 at 0.6590 0.8509 0.6462
N ×4 at 0.4165 0.6830 0.7225
N ×4 at 0.7998 0.1805 0.5459
N ×4 at 0.3174 0.5552 0.6855
N ×4 at 0.6471 0.8451 0.9779
O ×4 at 0.7587 0.5971 0.8745
O ×4 at 0.3944 0.8340 0.8836
O ×4 at 0.6595 0.4366 0.9194
O ×4 at 0.7383 0.5885 0.5130
O ×4 at 0.8068 0.7105 0.5342
O ×4 at 0.0952 0.9671 0.7439
Volume 416.7 Å³ per formula unit, formation energy -0.610 eV/atom

---

### BaNi4NdO12
Space group P4/mmm (No. 123), 18 atoms in the conventional cell
Cell: a = 5.351 Å, c = 7.527 Å
Ba ×1 at 0.5000 0.5000 0.0000
Nd ×1 at 0.0000 0.0000 0.5000
Ni ×4 at 0.0000 0.5000 0.7535
O ×8 at 0.2388 0.2388 0.7287
O ×2 at 0.0000 0.5000 0.5000
O ×2 at 0.0000 0.5000 0.0000
Volume 215.5 Å³ per formula unit, formation energy -0.991 eV/atom
Same arrangement of atoms: KPrFe4O12, BaNi4SmO12, EuDyV4O12, BaNdMn4O12